Relaxed crystal structures (computed, machine-learned potential, ±1.2 kcal/mol per atom)

### Mg2SiS4
Space group Pnma (No. 62), 28 atoms in the conventional cell
Cell: a = 12.624 Å, b = 7.378 Å, c = 5.893 Å
Mg ×4 at 0.0000 0.0000 0.0000; neighbours 6 S at 2.54–2.59 Å
Mg ×4 at 0.7693 0.2500 0.4920; neighbours 6 S at 2.54–2.61 Å
Si ×4 at 0.5897 0.2500 0.9067; neighbours 4 S at 2.10–2.14 Å
S ×4 at 0.5924 0.2500 0.2626; neighbours 1 Si at 2.10 Å, 3 Mg at 2.59–2.61 Å
S ×4 at 0.4347 0.2500 0.7610; neighbours 1 Si at 2.14 Å, 3 Mg at 2.54 Å
S ×8 at 0.6666 0.0236 0.7527; neighbours 1 Si at 2.13 Å, 3 Mg at 2.58–2.61 Å
Volume 137.2 Å³ per formula unit, formation energy -223 kcal/mol

### CaSn3O7
Space group P2_1/c (No. 14), 44 atoms in the conventional cell
Cell: a = 10.468 Å, b = 5.264 Å, c = 10.180 Å, β = 96.85 °
Ca ×4 at 0.7483 0.6610 0.8759; neighbours 7 O at 2.26–2.59 Å
Sn ×4 at 0.5258 0.3628 0.3680; neighbours 7 O at 1.99–2.27 Å
Sn ×4 at 0.9972 0.5990 0.6498; neighbours 6 O at 1.99–2.15 Å
Sn ×4 at 0.7297 0.3358 0.1545; neighbours 5 O at 1.92–2.09 Å
O ×4 at 0.3864 0.9066 0.7625; neighbours 3 Sn at 2.02–2.22 Å, 1 Ca at 2.30 Å
O ×4 at 0.8791 0.1265 0.2510; neighbours 3 Sn at 2.06–2.11 Å, 1 Ca at 2.49 Å
O ×4 at 0.3821 0.4197 0.7668; neighbours 3 Sn at 1.97–2.27 Å, 1 Ca at 2.31 Å
O ×4 at 0.8733 0.6055 0.2077; neighbours 3 Sn at 2.09–2.15 Å, 1 Ca at 2.59 Å
O ×4 at 0.7123 0.2374 0.4680; neighbours 2 Sn at 1.92–2.19 Å, 1 Ca at 2.35 Å
O ×4 at 0.0546 0.2044 0.0363; neighbours 2 Sn at 1.99–2.10 Å, 1 Ca at 2.26 Å
O ×4 at 0.5734 0.7985 0.9806; neighbours 2 Sn at 1.99–2.15 Å, 1 Ca at 2.34 Å
Volume 139.2 Å³ per formula unit, formation energy -526 kcal/mol

### Rb4Bi
Space group C2/c (No. 15), 20 atoms in the conventional cell
Cell: a = 11.698 Å, b = 17.640 Å, c = 8.478 Å, β = 130.04 °
Rb ×8 at 0.1499 0.7948 0.6108; neighbours 2 Bi at 3.71–3.76 Å, 10 Rb at 4.14–5.37 Å
Rb ×8 at 0.2012 0.4569 0.2691; neighbours 2 Bi at 3.72–3.77 Å, 9 Rb at 4.20–5.37 Å
Bi ×4 at 0.5000 0.8719 0.7500; neighbours 8 Rb at 3.71–3.77 Å
Volume 334.9 Å³ per formula unit, formation energy -33 kcal/mol

### DyMn2O4
Space group R3m (No. 160), 21 atoms in the conventional cell
Cell: a = 3.541 Å, c = 24.733 Å
Dy ×3 at 0.3333 0.6667 0.6609; neighbours 7 O at 2.26–2.82 Å
Mn ×3 at 0.3333 0.6667 0.4518; neighbours 5 O at 2.04–2.35 Å
Mn ×3 at 0.6667 0.3333 0.5463; neighbours 5 O at 1.87–2.04 Å
O ×3 at 0.3333 0.6667 0.3692; neighbours 1 Mn at 2.04 Å, 3 Dy at 2.29 Å
O ×3 at 0.6667 0.3333 0.6221; neighbours 1 Mn at 1.87 Å, 3 Dy at 2.26 Å
O ×3 at 0.3333 0.6667 0.5470; neighbours 4 Mn at 2.04–2.35 Å, 1 Dy at 2.82 Å
O ×3 at 0.6667 0.3333 0.4694; neighbours 4 Mn at 1.90–2.09 Å
Volume 89.5 Å³ per formula unit, formation energy -440 kcal/mol

### Rb2AgMoBr6
Space group Fm-3m (No. 225), 40 atoms in the conventional cell
Cell: a = 10.716 Å
Rb ×8 at 0.7500 0.2500 0.2500; neighbours 12 Br at 3.79 Å
Ag ×4 at 0.0000 0.5000 0.0000; neighbours 6 Br at 2.78 Å
Mo ×4 at 0.5000 0.5000 0.0000; neighbours 6 Br at 2.58 Å
Br ×24 at 0.7407 0.5000 0.0000; neighbours 1 Mo at 2.58 Å, 1 Ag at 2.78 Å, 4 Rb at 3.79 Å
Volume 307.6 Å³ per formula unit, formation energy -269 kcal/mol

### Hg2I2
Space group I4/mmm (No. 139), 8 atoms in the conventional cell
Cell: a = 4.876 Å, c = 11.626 Å
Hg ×4 at 0.0000 0.0000 0.8888; neighbours 1 Hg at 2.59 Å, 5 I at 2.73–3.48 Å
I ×4 at 0.0000 0.0000 0.6543; neighbours 5 Hg at 2.73–3.48 Å
Volume 138.2 Å³ per formula unit, formation energy -27 kcal/mol

### Li8Mn3TiP6O24
Space group P1 (No. 1), 42 atoms in the conventional cell
Cell: a = 8.382 Å, b = 8.412 Å, c = 9.052 Å, α = 62.57 °, β = 62.63 °, γ = 60.56 °
Li ×1 at 0.0770 0.7417 0.8537; neighbours 4 O at 1.90–2.04 Å
Li ×1 at 0.3136 0.0602 0.8863; neighbours 4 O at 1.93–2.01 Å
Li ×1 at 0.7326 0.3245 0.8634; neighbours 4 O at 1.87–2.07 Å
Li ×1 at 0.4349 0.2529 0.5721; neighbours 3 O at 1.94–2.00 Å
Li ×1 at 0.4405 0.8823 0.4493; neighbours 5 O at 1.95–2.32 Å
Li ×1 at 0.2814 0.6464 0.1498; neighbours 4 O at 1.92–2.12 Å
Li ×1 at 0.6817 0.9214 0.1136; neighbours 4 O at 1.92–2.00 Å
Li ×1 at 0.9253 0.2723 0.1470; neighbours 4 O at 1.94–2.11 Å
Ti ×1 at 0.8611 0.8396 0.4464; neighbours 6 O at 1.85–2.10 Å
Mn ×1 at 0.3422 0.3503 0.9599; neighbours 6 O at 2.12–2.33 Å
Mn ×1 at 0.1255 0.1615 0.5634; neighbours 6 O at 2.00–2.28 Å
Mn ×1 at 0.6553 0.6417 0.0498; neighbours 6 O at 2.10–2.21 Å
P ×1 at 0.7423 0.0437 0.7428; neighbours 4 O at 1.52–1.55 Å
P ×1 at 0.0447 0.4574 0.7554; neighbours 4 O at 1.51–1.55 Å
P ×1 at 0.4622 0.7385 0.7610; neighbours 4 O at 1.51–1.56 Å
P ×1 at 0.5640 0.2256 0.2464; neighbours 4 O at 1.52–1.55 Å
P ×1 at 0.9627 0.5590 0.2420; neighbours 4 O at 1.49–1.58 Å
P ×1 at 0.2453 0.9524 0.2519; neighbours 4 O at 1.50–1.56 Å
O ×1 at 0.7876 0.8591 0.8947; neighbours 1 P at 1.54 Å, 2 Li at 1.97–2.04 Å, 1 Mn at 2.18 Å
O ×1 at 0.1582 0.5160 0.7987; neighbours 1 P at 1.51 Å, 1 Li at 1.90 Å, 1 Mn at 2.13 Å
O ×1 at 0.5255 0.1577 0.7762; neighbours 1 P at 1.54 Å, 2 Li at 1.97–1.99 Å, 1 Mn at 2.33 Å
O ×1 at 0.8643 0.4304 0.9065; neighbours 1 P at 1.54 Å, 2 Li at 1.96–2.11 Å, 1 Mn at 2.21 Å
O ×1 at 0.4450 0.7899 0.9117; neighbours 1 P at 1.54 Å, 2 Li at 1.93–2.12 Å, 1 Mn at 2.16 Å
O ×1 at 0.1736 0.2671 0.7130; neighbours 1 P at 1.54 Å, 2 Li at 1.94–2.01 Å, 1 Mn at 2.18 Å
O ×1 at 0.8144 0.9900 0.5747; neighbours 1 P at 1.55 Å, 1 Ti at 1.88 Å
O ×1 at 0.9837 0.6141 0.5929; neighbours 1 P at 1.55 Å, 1 Ti at 1.85 Å
O ×1 at 0.5121 0.5254 0.8093; neighbours 1 P at 1.51 Å, 1 Li at 1.87 Å, 1 Mn at 2.12 Å
O ×1 at 0.2752 0.8557 0.7130; neighbours 1 P at 1.53 Å, 2 Li at 1.95–2.11 Å, 1 Mn at 2.28 Å
O ×1 at 0.6201 0.7984 0.5919; neighbours 1 P at 1.56 Å, 1 Ti at 1.94 Å, 1 Li at 2.08 Å
O ×1 at 0.8467 0.1617 0.7211; neighbours 1 P at 1.52 Å, 1 Li at 1.91 Å, 1 Mn at 2.10 Å
O ×1 at 0.1273 0.8373 0.2823; neighbours 1 P at 1.56 Å, 1 Li at 2.00 Å, 1 Ti at 2.03 Å
O ×1 at 0.4259 0.1496 0.4175; neighbours 1 P at 1.52 Å, 2 Li at 2.00–2.08 Å, 1 Mn at 2.22 Å
O ×1 at 0.7679 0.1114 0.2691; neighbours 1 P at 1.55 Å, 1 Li at 1.96 Å, 1 Ti at 2.10 Å
O ×1 at 0.5107 0.4389 0.2099; neighbours 1 P at 1.53 Å, 1 Li at 1.96 Å, 1 Mn at 2.15 Å
O ×1 at 0.0312 0.4181 0.3955; neighbours 1 P at 1.49 Å, 1 Mn at 2.00 Å
O ×1 at 0.1889 0.9998 0.4137; neighbours 1 P at 1.50 Å, 1 Li at 1.95 Å, 1 Mn at 2.07 Å
O ×1 at 0.8394 0.7594 0.2774; neighbours 1 P at 1.58 Å, 1 Li at 1.99 Å, 1 Ti at 2.04 Å
O ×1 at 0.5655 0.1891 0.0931; neighbours 1 P at 1.55 Å, 2 Li at 1.92–2.07 Å, 1 Mn at 2.21 Å
O ×1 at 0.1378 0.5868 0.0792; neighbours 1 P at 1.55 Å, 2 Li at 1.92–1.99 Å, 1 Mn at 2.23 Å
O ×1 at 0.4613 0.8336 0.2083; neighbours 1 P at 1.54 Å, 2 Li at 2.00–2.32 Å, 1 Mn at 2.17 Å
O ×1 at 0.8428 0.5043 0.2005; neighbours 1 P at 1.52 Å, 1 Li at 1.94 Å, 1 Mn at 2.10 Å
O ×1 at 0.2024 0.1349 0.0958; neighbours 1 P at 1.55 Å, 2 Li at 1.94 Å, 1 Mn at 2.21 Å
Volume 470.4 Å³ per formula unit, formation energy -2547 kcal/mol

### KSm2Sb3Se8
Space group Pnma (No. 62), 56 atoms in the conventional cell
Cell: a = 16.677 Å, b = 4.081 Å, c = 21.921 Å
K ×4 at 0.7977 0.7500 0.2424; neighbours 8 Se at 3.29–3.53 Å
Sm ×4 at 0.4629 0.7500 0.0899; neighbours 7 Se at 2.87–3.03 Å
Sm ×4 at 0.7902 0.2500 0.5446; neighbours 8 Se at 2.94–3.37 Å
Sb ×4 at 0.9266 0.2500 0.0856; neighbours 5 Se at 2.60–2.87 Å
Sb ×4 at 0.5361 0.2500 0.2416; neighbours 6 Se at 2.68–3.02 Å
Sb ×4 at 0.8556 0.2500 0.8985; neighbours 5 Se at 2.62–3.08 Å
Se ×4 at 0.3949 0.2500 0.8241; neighbours 2 Sb at 2.75 Å, 2 Sm at 3.03–3.37 Å, 1 K at 3.53 Å
Se ×4 at 0.7118 0.2500 0.9466; neighbours 1 Sb at 2.62 Å, 3 Sm at 2.96–3.02 Å
Se ×4 at 0.1166 0.2500 0.9986; neighbours 4 Sb at 2.84–3.08 Å, 1 Sm at 3.05 Å
Se ×4 at 0.1823 0.2500 0.1772; neighbours 3 Sb at 2.70–3.02 Å, 2 K at 3.31 Å
Se ×4 at 0.0287 0.2500 0.8291; neighbours 4 Sb at 2.87–3.00 Å, 1 K at 3.29 Å
Se ×4 at 0.7201 0.7500 0.6254; neighbours 1 Sb at 2.60 Å, 2 Sm at 2.94 Å, 2 K at 3.29 Å
Se ×4 at 0.4263 0.7500 0.9571; neighbours 5 Sm at 2.94–3.05 Å
Se ×4 at 0.9050 0.2500 0.3293; neighbours 1 Sb at 2.68 Å, 2 Sm at 2.87 Å, 2 K at 3.32 Å
Volume 373.0 Å³ per formula unit, formation energy -361 kcal/mol